Relaxed crystal structure (computed, ±0.7 kcal/mol per atom)

### Mo2WSe4S2
Space group P3m1 (No. 156), 9 atoms in the conventional cell
Cell: a = 3.229 Å, c = 28.239 Å
Mo ×1 at 0.6667 0.3333 0.8807; neighbours 6 Se at 2.51 Å
Mo ×1 at 0.0000 0.0000 0.6509; neighbours 6 Se at 2.51 Å
W ×1 at 0.6667 0.3333 0.4275; neighbours 6 S at 2.42 Å
Se ×1 at 0.6667 0.3333 0.5914; neighbours 3 Mo at 2.51 Å
Se ×1 at 0.0000 0.0000 0.9402; neighbours 3 Mo at 2.51 Å
Se ×1 at 0.0000 0.0000 0.8211; neighbours 3 Mo at 2.51 Å
Se ×1 at 0.6667 0.3333 0.7104; neighbours 3 Mo at 2.51 Å
S ×1 at 0.0000 0.0000 0.4822; neighbours 3 W at 2.42 Å
S ×1 at 0.0000 0.0000 0.3729; neighbours 3 W at 2.42 Å
Volume 255.0 Å³ per formula unit, formation energy -160 kcal/mol